## Crystal structures (calculated, machine-learned potential, ±3 kJ/mol per atom)

### Os4C16NO12
Space group P1 (No. 1), 132 atoms in the conventional cell
Cell: a = 10.815 Å, b = 12.313 Å, c = 16.386 Å, α = 83.33 °, β = 86.69 °, γ = 88.05 °
Os: neighbours 3 to 4 C at 1.86–2.12 Å, 3 Os at 2.57–3.11 Å
C: neighbours 0 to 1 O at 1.14 Å, 0 to 3 Os at 1.86–2.12 Å, 0 to 3 C at 1.22–1.64 Å, 0 to 1 N at 1.16–1.39 Å
N: neighbours 1 to 2 C at 1.16–1.39 Å
O: neighbours 1 C at 1.14 Å
Volume 540.7 Å³ per formula unit, formation energy -569 kJ/mol

### Cs2IBrCl6
Space group Fm-3m (No. 225), 40 atoms in the conventional cell
Cell: a = 11.022 Å
Cs ×8 at 0.7500 0.7500 0.7500; neighbours 12 Cl at 3.90 Å
I ×4 at 0.5000 0.0000 0.0000; neighbours 6 Cl at 2.55 Å
Br ×4 at 0.0000 0.0000 0.0000
Cl ×24 at 0.2685 0.5000 0.5000; neighbours 1 I at 2.55 Å, 4 Cs at 3.90 Å
Volume 334.7 Å³ per formula unit, formation energy -896 kJ/mol

### Nd12Zr12O37
Space group P1 (No. 1), 61 atoms in the conventional cell
Cell: a = 7.448 Å, b = 7.468 Å, c = 18.360 Å, α = 89.68 °, β = 89.84 °, γ = 60.34 °
Nd: neighbours 6 to 8 O at 2.26–2.74 Å
Zr: neighbours 4 to 6 O at 2.02–2.35 Å
O: neighbours 0 to 4 Nd at 2.26–2.74 Å, 0 to 4 Zr at 2.02–2.35 Å
Volume 887.4 Å³ per formula unit, formation energy -21091 kJ/mol

### Nd2ZrS5
Space group Pnma (No. 62), 32 atoms in the conventional cell
Cell: a = 11.380 Å, b = 7.979 Å, c = 7.268 Å
Nd ×8 at 0.6743 0.4999 0.5443; neighbours 9 S at 2.85–3.58 Å
Zr ×4 at 0.5091 0.7500 0.0748; neighbours 7 S at 2.54–2.70 Å
S ×8 at 0.4179 0.9630 0.8275; neighbours 2 Zr at 2.54–2.68 Å, 3 Nd at 2.91–3.58 Å
S ×4 at 0.6887 0.7500 0.8476; neighbours 1 Zr at 2.63 Å, 4 Nd at 2.91–2.98 Å
S ×4 at 0.5039 0.7500 0.4462; neighbours 1 Zr at 2.70 Å, 4 Nd at 2.85–2.87 Å
S ×4 at 0.2903 0.7500 0.1730; neighbours 1 Zr at 2.59 Å, 4 Nd at 2.87–2.89 Å
Volume 165.0 Å³ per formula unit, formation energy -1723 kJ/mol

---

## Crystal structures (±5 kJ/mol per atom)

V3NS2O12
Space group P2_1/m (No. 11), 72 atoms in the conventional cell
Cell: a = 7.114 Å, b = 19.197 Å, c = 7.806 Å, β = 94.50 °
V ×2 at 0.3379 0.2500 0.5766; neighbours 6 O at 1.57–2.34 Å
V ×4 at 0.2310 0.4150 0.3687; neighbours 5 O at 1.63–2.22 Å
V ×4 at 0.9718 0.3211 0.7451; neighbours 6 O at 1.57–2.47 Å, 1 V at 2.73 Å
V ×2 at 0.9873 0.2500 0.3599; neighbours 6 O at 1.57–2.36 Å
S ×4 at 0.3777 0.3962 0.7585; neighbours 3 O at 1.51–1.57 Å
S ×4 at 0.7945 0.3964 0.4006; neighbours 3 O at 1.51–1.56 Å
N ×2 at 0.5395 0.2500 0.0521
N ×2 at 0.0000 0.5000 0.0000
O ×2 at 0.4763 0.2500 0.4294; neighbours 1 V at 1.57 Å
O ×4 at 0.3246 0.3602 0.2287; neighbours 1 V at 1.69 Å
O ×4 at 0.3080 0.4800 0.2608; neighbours 1 V at 1.63 Å
O ×4 at 0.8601 0.3310 0.9096; neighbours 1 V at 1.57 Å
O ×2 at 0.0729 0.2500 0.1805; neighbours 1 V at 1.57 Å
O ×4 at 0.4477 0.3234 0.7161; neighbours 1 S at 1.53 Å, 1 V at 1.91 Å
O ×4 at 0.3648 0.4332 0.5788; neighbours 1 S at 1.57 Å, 1 V at 1.86 Å
O ×4 at 0.1744 0.3892 0.7996; neighbours 1 S at 1.51 Å, 1 V at 1.97 Å
O ×4 at 0.8325 0.3892 0.5934; neighbours 1 S at 1.51 Å, 1 V at 1.98 Å
O ×4 at 0.9737 0.4343 0.3438; neighbours 1 S at 1.56 Å, 1 V at 1.86 Å
O ×4 at 0.8090 0.3239 0.3227; neighbours 1 S at 1.53 Å, 1 V at 1.91 Å
O ×4 at 0.1503 0.3150 0.4859; neighbours 4 V at 1.92–2.47 Å
O ×2 at 0.8475 0.2500 0.6242; neighbours 3 V at 1.85–2.36 Å
O ×2 at 0.1394 0.2500 0.8019; neighbours 3 V at 1.84–2.34 Å
Volume 265.7 Å³ per formula unit, formation energy -2352 kJ/mol

---

Fe23B3C3
Space group R3m (No. 160), 87 atoms in the conventional cell
Cell: a = 7.448 Å, c = 18.245 Å
Fe ×9 at 0.2314 0.1157 0.1161; neighbours 2 B at 2.12 Å, 12 Fe at 2.36–2.88 Å
Fe ×18 at 0.6634 0.9900 0.3322; neighbours 1 C at 2.11 Å, 1 B at 2.12 Å, 13 Fe at 2.36–3.55 Å
Fe ×9 at 0.7789 0.2211 0.2216; neighbours 2 C at 2.11 Å, 14 Fe at 2.36–3.55 Å
Fe ×3 at 0.3333 0.6667 0.0477; neighbours 3 B at 2.10 Å, 13 Fe at 2.41–3.51 Å
Fe ×9 at 0.1788 0.8212 0.2062; neighbours 2 C at 2.05 Å, 1 B at 2.12 Å, 13 Fe at 2.42–3.51 Å
Fe ×3 at 0.3333 0.6667 0.2814; neighbours 3 C at 2.06 Å, 13 Fe at 2.42–3.45 Å
Fe ×9 at 0.4906 0.5094 0.1284; neighbours 1 C at 2.04 Å, 2 B at 2.11 Å, 13 Fe at 2.42–3.51 Å
Fe ×3 at 0.0000 0.0000 0.0068; neighbours 12 Fe at 2.49–2.60 Å, 3 B at 2.80 Å
Fe ×3 at 0.0000 0.0000 0.2488; neighbours 16 Fe at 2.41–2.90 Å
Fe ×3 at 0.6667 0.3333 0.0820; neighbours 16 Fe at 2.42–2.93 Å
B ×9 at 0.6352 0.8176 0.0902; neighbours 9 Fe at 2.10–2.80 Å
C ×9 at 0.0360 0.5180 0.2398; neighbours 8 Fe at 2.04–2.11 Å
Volume 292.2 Å³ per formula unit, formation energy -58 kJ/mol

---

CaMg6HfO8
Space group P4/mmm (No. 123), 16 atoms in the conventional cell
Cell: a = 4.349 Å, c = 8.727 Å
Ca ×1 at 0.5000 0.5000 0.0000; neighbours 6 O at 2.17–2.33 Å
Hf ×1 at 0.0000 0.0000 0.0000; neighbours 6 O at 2.17–2.29 Å
Mg ×1 at 0.5000 0.5000 0.5000; neighbours 6 O at 2.03–2.17 Å
Mg ×1 at 0.0000 0.0000 0.5000; neighbours 6 O at 2.07–2.17 Å
Mg ×4 at 0.0000 0.5000 0.7365; neighbours 6 O at 2.06–2.30 Å
O ×2 at 0.5000 0.5000 0.7330; neighbours 5 Mg at 2.03–2.17 Å, 1 Ca at 2.33 Å
O ×2 at 0.0000 0.0000 0.7371; neighbours 5 Mg at 2.07–2.17 Å, 1 Hf at 2.29 Å
O ×2 at 0.0000 0.5000 0.0000; neighbours 2 Ca at 2.17 Å, 2 Hf at 2.17 Å, 2 Mg at 2.30 Å
O ×2 at 0.0000 0.5000 0.5000; neighbours 6 Mg at 2.06–2.17 Å
Volume 165.0 Å³ per formula unit, formation energy -4382 kJ/mol
Same arrangement of atoms: LiMg6MnO8, Mg6CdMnO8, SrMg6ZnO8, Mg6CoTiO8